# Relaxed crystal structures (calculated, from a machine-learned potential, ±1.2 kcal/mol per atom)

### Mg30CoVO32
Space group P4/mmm (No. 123), 64 atoms in the conventional cell
Cell: a = 8.383 Å, c = 8.382 Å
Mg ×2 at 0.5000 0.0000 0.0000
Mg ×1 at 0.5000 0.5000 0.5000
Mg ×2 at 0.5000 0.0000 0.5000
Mg ×1 at 0.0000 0.0000 0.5000
Mg ×4 at 0.7493 0.7493 0.0000
Mg ×4 at 0.7499 0.7499 0.5000
Mg ×8 at 0.5000 0.7499 0.2500
Mg ×8 at 0.0000 0.7493 0.2506
V ×1 at 0.0000 0.0000 0.0000
Co ×1 at 0.5000 0.5000 0.0000
O ×2 at 0.5000 0.5000 0.2529
O ×4 at 0.5000 0.0000 0.2505
O ×2 at 0.0000 0.0000 0.2537
O ×8 at 0.7500 0.7500 0.2497
O ×4 at 0.5000 0.7526 0.0000
O ×4 at 0.0000 0.7465 0.0000
O ×4 at 0.5000 0.7501 0.5000
O ×4 at 0.0000 0.7497 0.5000
Volume 589.1 Å³ per formula unit, formation energy -4480 kcal/mol
Same arrangement of atoms: BaCaMg30O32, CaMg30NbO32, Mg30CdSnO32, LiMg30CrO32

### Lu2AgHg
Space group Fm-3m (No. 225), 16 atoms in the conventional cell
Cell: a = 7.113 Å
Lu ×8 at 0.2500 0.7500 0.7500
Ag ×4 at 0.5000 0.0000 0.0000
Hg ×4 at 0.5000 0.5000 0.0000
Volume 90.0 Å³ per formula unit, formation energy -44 kcal/mol
Same arrangement of atoms: Pm2PtCu, Eu2PdAu, Lu2RuGa, Sc2NiCu

### Er2Se3O12
Space group P1 (No. 1), 17 atoms in the conventional cell
Cell: a = 6.652 Å, b = 6.991 Å, c = 7.000 Å, α = 65.25 °, β = 89.49 °, γ = 89.36 °
Er ×1 at 0.1680 0.2785 0.1782
Er ×1 at 0.8321 0.8229 0.7209
Se ×1 at 0.6536 0.5371 0.2025
Se ×1 at 0.3466 0.7966 0.4631
Se ×1 at 0.0008 0.3425 0.6584
O ×1 at 0.4689 0.4126 0.1500
O ×1 at 0.5328 0.8552 0.5815
O ×1 at 0.0138 0.5953 0.9978
O ×1 at 0.9856 0.0034 0.4054
O ×1 at 0.1588 0.2891 0.8507
O ×1 at 0.8443 0.1487 0.7145
O ×1 at 0.1511 0.9328 0.5619
O ×1 at 0.8493 0.4378 0.0674
O ×1 at 0.1269 0.3853 0.4434
O ×1 at 0.8729 0.5572 0.6150
O ×1 at 0.6516 0.7769 0.0175
O ×1 at 0.3430 0.9782 0.2218
Volume 295.6 Å³ per formula unit, formation energy -629 kcal/mol

---

# Relaxed crystal structures (±5 kJ/mol per atom)

### LiIn3
Space group I4/mmm (No. 139), 8 atoms in the conventional cell
Cell: a = 4.420 Å, c = 9.135 Å
Li ×2 at 0.0000 0.0000 0.0000; neighbours 12 In at 3.13–3.18 Å
In ×4 at 0.5000 0.0000 0.7500; neighbours 8 In at 3.13–3.18 Å, 4 Li at 3.18 Å
In ×2 at 0.0000 0.0000 0.5000; neighbours 4 Li at 3.13 Å, 8 In at 3.18 Å
Volume 89.2 Å³ per formula unit, formation energy -62 kJ/mol

### Li2Lu3Ge3
Space group Cmcm (No. 63), 32 atoms in the conventional cell
Cell: a = 4.091 Å, b = 11.049 Å, c = 13.778 Å
Li ×8 at 0.0000 0.2792 0.4211; neighbours 4 Ge at 2.49–2.66 Å, 2 Li at 3.05 Å, 6 Lu at 3.13–3.27 Å
Lu ×4 at 0.0000 0.1380 0.7500; neighbours 5 Ge at 2.86–3.38 Å, 4 Li at 3.25 Å, 8 Lu at 3.57–4.09 Å
Lu ×8 at 0.0000 0.4294 0.8813; neighbours 7 Ge at 2.93–3.79 Å, 4 Li at 3.13–3.27 Å, 7 Lu at 3.57–4.09 Å
Ge ×4 at 0.5000 0.3323 0.7500; neighbours 2 Li at 2.66 Å, 7 Lu at 2.93–3.38 Å
Ge ×8 at 0.0000 0.0991 0.5450; neighbours 3 Li at 2.49–2.62 Å, 1 Ge at 2.52 Å, 6 Lu at 2.86–3.79 Å
Volume 155.7 Å³ per formula unit, formation energy -544 kJ/mol

### CsBeF3
Space group R3m (No. 160), 15 atoms in the conventional cell
Cell: a = 6.100 Å, c = 8.513 Å
Cs ×3 at 0.3333 0.6667 0.6345; neighbours 12 F at 3.00–3.80 Å
Be ×3 at 0.3333 0.6667 0.0593; neighbours 3 F at 1.46 Å
F ×9 at 0.0579 0.5289 0.0464; neighbours 1 Be at 1.46 Å, 4 Cs at 3.00–3.80 Å
Volume 91.6 Å³ per formula unit, formation energy -1605 kJ/mol

### CeNiIn
Space group P-62m (No. 189), 9 atoms in the conventional cell
Cell: a = 7.462 Å, c = 3.939 Å
Ce ×3 at 0.0000 0.5832 0.5000; neighbours 5 Ni at 2.98–3.11 Å, 6 In at 3.20–3.35 Å, 6 Ce at 3.88–3.94 Å
In ×3 at 0.7551 0.7551 0.0000; neighbours 4 Ni at 2.69–2.87 Å, 2 In at 3.16 Å, 6 Ce at 3.20–3.35 Å
Ni ×2 at 0.3333 0.6667 0.0000; neighbours 3 In at 2.87 Å, 6 Ce at 2.98 Å
Ni ×1 at 0.0000 0.0000 0.5000; neighbours 6 In at 2.69 Å, 3 Ce at 3.11 Å
Volume 63.3 Å³ per formula unit, formation energy -174 kJ/mol

### BaMgCo2PrO6
Space group Cm (No. 8), 22 atoms in the conventional cell
Cell: a = 20.527 Å, b = 3.652 Å, c = 4.133 Å, β = 90.28 °
Ba ×2 at 0.0236 0.0000 0.0448; neighbours 12 O at 2.76–3.39 Å
Pr ×2 at 0.3396 0.5000 0.0416; neighbours 6 O at 2.25–2.50 Å
Mg ×2 at 0.1818 0.0000 0.0490; neighbours 5 O at 1.92–2.17 Å
Co ×2 at 0.1219 0.5000 0.5474; neighbours 5 O at 1.91–2.08 Å
Co ×2 at 0.4313 0.0000 0.5428; neighbours 5 O at 1.96–2.08 Å
O ×2 at 0.1348 0.5000 0.0478; neighbours 2 Mg at 2.07 Å, 2 Co at 2.08 Å, 2 Ba at 2.92 Å
O ×2 at 0.1495 0.0000 0.5480; neighbours 2 Co at 1.91 Å, 2 Mg at 2.17 Å, 2 Ba at 3.31 Å
O ×2 at 0.4224 0.0000 0.0430; neighbours 2 Co at 2.07 Å, 2 Pr at 2.50 Å, 2 Ba at 2.76 Å
O ×2 at 0.3931 0.5000 0.5426; neighbours 2 Co at 1.99 Å, 2 Pr at 2.34 Å, 2 Ba at 3.38 Å
O ×2 at 0.2752 0.0000 0.0478; neighbours 1 Mg at 1.92 Å, 2 Pr at 2.25 Å
O ×2 at 0.0268 0.5000 0.5452; neighbours 2 Co at 1.95 Å, 4 Ba at 2.76 Å
Volume 154.9 Å³ per formula unit, formation energy -2537 kJ/mol

### CuFe2O4
Space group I4_1/amd (No. 141), 28 atoms in the conventional cell, origin choice 2
Cell: a = 6.100 Å, c = 7.807 Å
Fe ×8 at 0.5000 0.0000 0.0000; neighbours 6 O at 2.00–2.02 Å
Cu ×4 at 0.0000 0.2500 0.8750; neighbours 4 O at 1.96 Å
O ×16 at 0.5000 0.9673 0.7445; neighbours 1 Cu at 1.96 Å, 3 Fe at 2.00–2.02 Å
Volume 72.6 Å³ per formula unit, formation energy -941 kJ/mol

### K2LiBaCoN6O12
Space group Cm (No. 8), 46 atoms in the conventional cell
Cell: a = 10.610 Å, b = 10.854 Å, c = 7.361 Å, β = 132.74 °
K ×4 at 0.0407 0.7838 0.5634; neighbours 11 O at 2.79–3.55 Å
Ba ×2 at 0.9958 0.5000 0.9868; neighbours 12 O at 2.78–2.91 Å
Li ×2 at 0.9233 0.5000 0.3338; neighbours 4 O at 1.81–1.95 Å
Co ×2 at 0.5014 0.5000 0.9894; neighbours 6 N at 1.91–2.11 Å
N ×2 at 0.6729 0.5000 0.9714; neighbours 2 O at 1.31 Å, 1 Co at 1.91 Å
N ×2 at 0.3057 0.5000 0.9893; neighbours 2 O at 1.25 Å, 1 Co at 2.08 Å
N ×4 at 0.9964 0.8056 0.9947; neighbours 2 O at 1.25–1.26 Å, 1 Co at 2.11 Å
N ×2 at 0.6877 0.5000 0.3737; neighbours 2 O at 1.24–1.27 Å, 1 Co at 2.08 Å
N ×2 at 0.3043 0.5000 0.6001; neighbours 2 O at 1.24–1.26 Å, 1 Co at 2.11 Å
O ×4 at 0.2404 0.5982 0.9820; neighbours 1 N at 1.25 Å, 1 Ba at 2.83 Å, 2 K at 3.03–3.41 Å
O ×4 at 0.7653 0.5998 0.0361; neighbours 1 N at 1.31 Å, 1 Li at 1.95 Å, 2 K at 2.85–3.49 Å, 1 Ba at 2.91 Å
O ×2 at 0.8473 0.5000 0.4976; neighbours 1 N at 1.27 Å, 1 Li at 1.85 Å, 1 Ba at 2.78 Å, 2 K at 3.55 Å
O ×4 at 0.9076 0.2557 0.7967; neighbours 1 N at 1.26 Å, 1 Ba at 2.84 Å, 2 K at 2.90–3.02 Å
O ×2 at 0.3343 0.5000 0.4641; neighbours 1 N at 1.24 Å, 1 Ba at 2.85 Å, 2 K at 2.94 Å
O ×2 at 0.1475 0.5000 0.4900; neighbours 1 N at 1.26 Å, 1 Li at 1.81 Å, 1 Ba at 2.87 Å, 2 K at 3.45 Å
O ×4 at 0.0768 0.2544 0.1898; neighbours 1 N at 1.25 Å, 1 Ba at 2.89 Å, 1 K at 3.05 Å
O ×2 at 0.6490 0.5000 0.4997; neighbours 1 N at 1.24 Å, 2 K at 2.79 Å, 1 Ba at 2.91 Å
Volume 311.3 Å³ per formula unit, formation energy -2027 kJ/mol

### Rb3Hf
Space group Fm-3m (No. 225), 16 atoms in the conventional cell
Cell: a = 9.654 Å
Rb ×8 at 0.2500 0.2500 0.2500; neighbours 10 Rb at 4.18–4.83 Å, 4 Hf at 4.18 Å
Rb ×4 at 0.0000 0.5000 0.0000; neighbours 8 Rb at 4.18 Å, 6 Hf at 4.83 Å
Hf ×4 at 0.5000 0.0000 0.5000; neighbours 14 Rb at 4.18–4.83 Å
Volume 225.0 Å³ per formula unit, formation energy 461 kJ/mol